## Relaxed crystal structure (computed, ±3 kJ/mol per atom)

### BeYNF6
Space group P2_1/m (No. 11), 18 atoms in the conventional cell
Cell: a = 6.801 Å, b = 5.812 Å, c = 7.504 Å, β = 116.66 °
Y ×2 at 0.3784 0.2500 0.7611
Be ×2 at 0.7924 0.2500 0.5838
N ×2 at 0.9973 0.2500 0.1510
F ×4 at 0.7285 0.4674 0.4516
F ×2 at 0.6695 0.2500 0.7136
F ×2 at 0.5000 0.5000 0.0000
F ×2 at 0.1974 0.2500 0.1642
F ×2 at 0.0427 0.2500 0.7213
Volume 132.5 Å³ per formula unit, formation energy -2505 kJ/mol

---

## Relaxed crystal structures (±5 kJ/mol per atom)

Zn2Bi3Ta3O14
Space group P1 (No. 1), 22 atoms in the conventional cell
Cell: a = 7.328 Å, b = 7.369 Å, c = 7.389 Å, α = 60.98 °, β = 62.41 °, γ = 61.28 °
Ta ×1; neighbours 6 O at 1.88–2.15 Å
Ta ×1; neighbours 6 O at 1.96–1.98 Å
Ta ×1; neighbours 6 O at 1.87–2.18 Å
Zn ×1; neighbours 6 O at 2.07–2.13 Å
Zn ×1; neighbours 4 O at 1.93–2.19 Å
Bi ×1; neighbours 6 O at 2.13–2.91 Å
Bi ×1; neighbours 6 O at 2.14–2.83 Å
Bi ×1; neighbours 6 O at 2.17–2.81 Å
O ×1; neighbours 1 Ta at 1.97 Å, 1 Zn at 2.08 Å, 1 Bi at 2.14 Å
O ×1; neighbours 1 Ta at 1.96 Å, 1 Zn at 2.13 Å, 1 Bi at 2.19 Å
O ×1; neighbours 1 Ta at 1.96 Å, 1 Zn at 2.12 Å, 1 Bi at 2.17 Å
O ×1; neighbours 2 Ta at 1.93–1.96 Å, 1 Bi at 2.75 Å
O ×1; neighbours 2 Ta at 1.87–2.15 Å, 1 Bi at 2.83 Å
O ×1; neighbours 2 Ta at 1.98–2.06 Å, 1 Zn at 2.19 Å, 1 Bi at 2.63 Å
O ×1; neighbours 1 Ta at 1.95 Å, 1 Zn at 2.07 Å, 1 Bi at 2.17 Å
O ×1; neighbours 1 Ta at 1.98 Å, 1 Zn at 2.11 Å, 1 Bi at 2.17 Å
O ×1; neighbours 1 Ta at 1.96 Å, 1 Zn at 2.13 Å, 1 Bi at 2.16 Å
O ×1; neighbours 2 Ta at 1.98–2.03 Å, 1 Zn at 2.12 Å, 1 Bi at 2.81 Å
O ×1; neighbours 2 Ta at 1.88–2.18 Å, 1 Bi at 2.57 Å
O ×1; neighbours 2 Ta at 1.91–1.97 Å, 1 Bi at 2.81 Å
O ×1; neighbours 1 Zn at 1.93 Å, 3 Bi at 2.13–2.64 Å
O ×1; neighbours 1 Zn at 1.94 Å, 3 Bi at 2.24–2.91 Å
Volume 291.9 Å³ per formula unit, formation energy -4749 kJ/mol

CeOs2CP
Space group Cmcm (No. 63), 20 atoms in the conventional cell
Cell: a = 3.910 Å, b = 11.004 Å, c = 7.051 Å
Ce ×4; neighbours 4 C at 2.68 Å, 3 P at 3.03–3.15 Å, 10 Os at 3.19–3.43 Å, 4 Ce at 3.67–3.91 Å
P ×4; neighbours 6 Os at 2.42–2.49 Å, 3 Ce at 3.03–3.15 Å
Os ×8; neighbours 1 C at 1.89 Å, 3 P at 2.42–2.49 Å, 3 Os at 2.76 Å, 5 Ce at 3.19–3.43 Å
C ×4; neighbours 2 Os at 1.89 Å, 4 Ce at 2.68 Å
Volume 75.8 Å³ per formula unit, formation energy -248 kJ/mol

BaCaEuSbO6
Space group P222 (No. 16), 40 atoms in the conventional cell
Cell: a = 8.288 Å, b = 8.303 Å, c = 8.320 Å
Ba ×1; neighbours 12 O at 2.82–3.01 Å
Ba ×1; neighbours 12 O at 2.83–3.09 Å
Ba ×1; neighbours 12 O at 2.64–3.23 Å
Ba ×1; neighbours 12 O at 2.66–3.48 Å
Ca ×1; neighbours 8 O at 2.41–3.14 Å
Ca ×1; neighbours 8 O at 2.39–3.08 Å
Ca ×1; neighbours 8 O at 2.42–2.97 Å
Ca ×1; neighbours 8 O at 2.44–2.81 Å
Eu ×4; neighbours 6 O at 2.23–2.29 Å
Sb ×4; neighbours 6 O at 1.97–2.00 Å
O ×4; neighbours 1 Sb at 1.97 Å, 1 Eu at 2.23 Å, 2 Ca at 2.44–3.14 Å, 1 Ba at 2.82 Å
O ×4; neighbours 1 Sb at 2.00 Å, 1 Eu at 2.29 Å, 1 Ca at 2.39 Å, 2 Ba at 2.93–3.05 Å
O ×4; neighbours 1 Sb at 1.99 Å, 1 Eu at 2.29 Å, 1 Ca at 2.42 Å, 2 Ba at 2.95–3.01 Å
O ×4; neighbours 1 Sb at 1.99 Å, 1 Eu at 2.29 Å, 3 Ba at 2.66–3.23 Å, 1 Ca at 3.08 Å
O ×4; neighbours 1 Sb at 2.00 Å, 1 Eu at 2.29 Å, 2 Ca at 2.41–2.97 Å, 2 Ba at 3.02–3.48 Å
O ×4; neighbours 1 Sb at 1.98 Å, 1 Eu at 2.24 Å, 2 Ba at 2.64–3.09 Å, 1 Ca at 2.81 Å
Volume 143.1 Å³ per formula unit, formation energy -2758 kJ/mol

Rb2CuSbF6
Space group Fm-3m (No. 225), 40 atoms in the conventional cell
Cell: a = 8.785 Å
Rb ×8; neighbours 12 F at 3.11 Å
Cu ×4; neighbours 6 F at 2.22 Å
Sb ×4; neighbours 6 F at 2.17 Å
F ×24; neighbours 1 Sb at 2.17 Å, 1 Cu at 2.22 Å, 4 Rb at 3.11 Å
Volume 169.5 Å³ per formula unit, formation energy -2273 kJ/mol